# Numbers of Se neighbours of Sb, 203 sites with Se alone (calculated)

neighbours  share
3           42%
4           31%
5           15%
6           9%
2           3%